## Relaxed crystal structure (computed, from a machine-learned potential, ±0.03 eV per atom)

ZnCrPO5
Space group P-1 (No. 2), 16 atoms in the conventional cell
Cell: a = 5.349 Å, b = 5.352 Å, c = 7.069 Å, α = 108.36 °, β = 108.36 °, γ = 95.96 °
Zn ×2; neighbours 3 O at 1.83–2.01 Å
Cr ×1; neighbours 6 O at 1.88–2.02 Å
Cr ×1; neighbours 6 O at 1.90–2.02 Å
P ×2; neighbours 4 O at 1.51–1.55 Å
O ×2; neighbours 1 P at 1.53 Å, 1 Cr at 2.02 Å
O ×2; neighbours 1 P at 1.51 Å, 1 Cr at 2.02 Å
O ×2; neighbours 1 P at 1.54 Å, 1 Cr at 2.01 Å, 1 Zn at 2.01 Å
O ×2; neighbours 1 P at 1.55 Å, 1 Cr at 2.01 Å, 1 Zn at 2.01 Å
O ×2; neighbours 1 Zn at 1.83 Å, 2 Cr at 1.88–1.90 Å
Volume 88.8 Å³ per formula unit, formation energy −18.49 eV per formula unit